# Crystal structures (calculated, ±1.2 kcal/mol per atom)

### Li3Cu4NiO8
Space group P-1 (No. 2), 16 atoms in the conventional cell
Cell: a = 5.523 Å, b = 5.612 Å, c = 6.026 Å, α = 117.64 °, β = 116.01 °, γ = 90.86 °
Li ×1 at 0.0000 0.5000 0.5000
Li ×1 at 0.5000 0.0000 0.0000
Li ×1 at 0.0000 0.0000 0.5000
Cu ×1 at 0.5000 0.5000 0.0000
Cu ×1 at 0.0000 0.0000 0.0000
Cu ×1 at 0.5000 0.5000 0.5000
Cu ×1 at 0.5000 0.0000 0.5000
Ni ×1 at 0.0000 0.5000 0.0000
O ×2 at 0.7441 0.2840 0.5405
O ×2 at 0.2427 0.7091 0.9692
O ×2 at 0.2236 0.2469 0.9442
O ×2 at 0.7651 0.7807 0.5836
Volume 143.0 Å³ per formula unit, formation energy -437 kcal/mol

### Pm3Cd
Space group I4/mmm (No. 139), 8 atoms in the conventional cell
Cell: a = 4.787 Å, c = 9.969 Å
Pm ×4 at 0.0000 0.5000 0.2500
Pm ×2 at 0.0000 0.0000 0.5000
Cd ×2 at 0.0000 0.0000 0.0000
Volume 114.2 Å³ per formula unit, formation energy -11 kcal/mol

### PrSm3S4
Space group R-3m (No. 166), 24 atoms in the conventional cell
Cell: a = 4.027 Å, c = 39.529 Å
Pr ×3 at 0.3333 0.6667 0.6667
Sm ×6 at 0.6667 0.3333 0.5837
Sm ×3 at 0.0000 0.0000 0.5000
S ×6 at 0.0000 0.0000 0.3754
S ×6 at 0.6667 0.3333 0.4583
Volume 185.0 Å³ per formula unit, formation energy -442 kcal/mol

* * *

# Crystal structures (±5 kJ/mol per atom)

### Zn3In2O6
Space group P1 (No. 1), 44 atoms in the conventional cell
Cell: a = 5.798 Å, b = 6.706 Å, c = 14.224 Å, α = 83.15 °, β = 85.95 °, γ = 89.96 °
Zn ×1 at 0.8693 0.8052 0.7852; neighbours 4 O at 1.97–2.04 Å
Zn ×1 at 0.9367 0.8961 0.4007; neighbours 4 O at 1.89–2.09 Å
Zn ×1 at 0.3720 0.5538 0.7849; neighbours 4 O at 1.97–2.04 Å
Zn ×1 at 0.4315 0.6527 0.4028; neighbours 4 O at 1.90–2.10 Å
Zn ×1 at 0.1304 0.6908 0.2098; neighbours 4 O at 1.95–1.99 Å
Zn ×1 at 0.8676 0.3020 0.7903; neighbours 4 O at 1.95–2.02 Å
Zn ×1 at 0.5672 0.3410 0.6088; neighbours 4 O at 1.92–1.99 Å
Zn ×1 at 0.6273 0.4470 0.2180; neighbours 4 O at 1.97–2.01 Å
Zn ×1 at 0.3708 0.0553 0.7879; neighbours 4 O at 1.96–2.02 Å
Zn ×1 at 0.4292 0.1491 0.4081; neighbours 5 O at 1.90–2.29 Å
Zn ×1 at 0.0693 0.1044 0.6114; neighbours 4 O at 1.92–1.99 Å
Zn ×1 at 0.1306 0.1973 0.2192; neighbours 4 O at 1.98–2.03 Å
In ×1 at 0.0038 0.0009 0.9975; neighbours 6 O at 2.17–2.21 Å
In ×1 at 0.5689 0.8645 0.5888; neighbours 5 O at 2.02–2.31 Å
In ×1 at 0.5002 0.7477 0.9970; neighbours 6 O at 2.18–2.21 Å
In ×1 at 0.6300 0.9448 0.2181; neighbours 5 O at 2.02–2.92 Å
In ×1 at 0.9979 0.4990 0.0019; neighbours 6 O at 2.18–2.21 Å
In ×1 at 0.0691 0.5942 0.5933; neighbours 5 O at 2.03–2.25 Å
In ×1 at 0.9277 0.3926 0.4062; neighbours 5 O at 2.00–2.28 Å
In ×1 at 0.4968 0.2535 0.0005; neighbours 6 O at 2.19–2.22 Å
O ×1 at 0.9182 0.8682 0.5803; neighbours 1 Zn at 1.92 Å, 2 In at 2.02 Å
O ×1 at 0.8456 0.7676 0.9252; neighbours 1 Zn at 1.97 Å, 3 In at 2.18–2.21 Å
O ×1 at 0.5416 0.8172 0.7435; neighbours 3 Zn at 2.02 Å, 1 In at 2.18 Å
O ×1 at 0.9667 0.9286 0.2521; neighbours 3 Zn at 1.99–2.09 Å, 1 In at 2.04 Å
O ×1 at 0.5999 0.8938 0.4252; neighbours 3 Zn at 1.96–1.98 Å, 2 In at 2.31–2.92 Å
O ×1 at 0.6555 0.9799 0.0718; neighbours 4 In at 2.06–2.22 Å
O ×1 at 0.4196 0.5957 0.5789; neighbours 1 Zn at 1.93 Å, 2 In at 2.02 Å
O ×1 at 0.3432 0.5183 0.9249; neighbours 1 Zn at 1.97 Å, 3 In at 2.18–2.21 Å
O ×1 at 0.0415 0.5609 0.7450; neighbours 3 Zn at 2.02 Å, 1 In at 2.14 Å
O ×1 at 0.4461 0.6839 0.2539; neighbours 3 Zn at 1.98–2.10 Å, 1 In at 2.04 Å
O ×1 at 0.0978 0.6459 0.4340; neighbours 2 Zn at 1.94 Å, 2 In at 2.06–2.25 Å
O ×1 at 0.1547 0.7326 0.0714; neighbours 1 Zn at 1.95 Å, 3 In at 2.18 Å
O ×1 at 0.8950 0.3421 0.5680; neighbours 2 Zn at 1.95 Å, 2 In at 2.05–2.28 Å
O ×1 at 0.8444 0.2692 0.9290; neighbours 1 Zn at 1.95 Å, 3 In at 2.18 Å
O ×1 at 0.9564 0.4408 0.2516; neighbours 3 Zn at 1.97–2.00 Å, 1 In at 2.18 Å
O ×1 at 0.5455 0.3121 0.7503; neighbours 4 Zn at 1.99 Å
O ×1 at 0.6510 0.4837 0.0755; neighbours 1 Zn at 2.01 Å, 3 In at 2.19 Å
O ×1 at 0.5825 0.4006 0.4081; neighbours 2 Zn at 1.90 Å, 1 In at 2.00 Å
O ×1 at 0.3923 0.1242 0.5707; neighbours 3 Zn at 1.92–2.29 Å, 1 In at 2.02 Å
O ×1 at 0.3496 0.0194 0.9271; neighbours 1 Zn at 1.96 Å, 3 In at 2.17–2.19 Å
O ×1 at 0.0433 0.0651 0.7524; neighbours 4 Zn at 1.99–2.00 Å
O ×1 at 0.4572 0.1920 0.2512; neighbours 3 Zn at 1.97–2.21 Å, 1 In at 2.02 Å
O ×1 at 0.1032 0.1368 0.4034; neighbours 2 Zn at 1.89 Å, 1 In at 2.00 Å
O ×1 at 0.1529 0.2297 0.0760; neighbours 1 Zn at 2.02 Å, 3 In at 2.19–2.21 Å
Volume 136.9 Å³ per formula unit, formation energy −1943 kJ/mol

### Ti2NiCu
Space group Pmm2 (No. 25), 4 atoms in the conventional cell
Cell: a = 2.781 Å, b = 4.330 Å, c = 4.604 Å
Ti ×1 at 0.0000 0.0000 0.2119; neighbours 4 Ni at 2.58–2.80 Å, 4 Cu at 2.62 Å, 6 Ti at 2.78–3.42 Å
Ti ×1 at 0.0000 0.5000 0.7871; neighbours 4 Cu at 2.57–2.81 Å, 4 Ni at 2.62 Å, 6 Ti at 2.78–3.42 Å
Cu ×1 at 0.5000 0.5000 0.3169; neighbours 8 Ti at 2.57–2.81 Å, 2 Ni at 2.75 Å, 2 Cu at 2.78 Å
Ni ×1 at 0.5000 0.0000 0.6841; neighbours 8 Ti at 2.58–2.80 Å, 2 Cu at 2.75 Å, 2 Ni at 2.78 Å
Volume 55.4 Å³ per formula unit, formation energy −69 kJ/mol